# Crystal structures (computed, ±0.05 eV/atom)

### Sr3Cr
Space group I4/mmm (No. 139), 8 atoms in the conventional cell
Cell: a = 5.533 Å, c = 10.979 Å
Sr ×4 at 0.5000 0.0000 0.7500
Sr ×2 at 0.0000 0.0000 0.5000
Cr ×2 at 0.0000 0.0000 0.0000
Volume 168.0 Å³ per formula unit, formation energy 0.481 eV/atom
Same arrangement of atoms: Pr3Eu, Dy3Lu, NiIn3, Rb3Nd

### K4Hg3Ge20
Space group Pm-3n (No. 223), 54 atoms in the conventional cell
Cell: a = 10.858 Å
K ×6 at 0.2500 0.0000 0.5000
K ×2 at 0.0000 0.0000 0.0000
Hg ×6 at 0.2500 0.5000 0.0000
Ge ×16 at 0.1832 0.1832 0.1832
Ge ×24 at 0.0000 0.1142 0.3027
Volume 640.0 Å³ per formula unit, formation energy -0.092 eV/atom
Same arrangement of atoms: Rb4Hg3Sn20

### Ho8Sb3O8
Space group C2/m (No. 12), 38 atoms in the conventional cell
Cell: a = 13.125 Å, b = 3.713 Å, c = 14.842 Å, β = 106.96 °
Ho ×4 at 0.5432 0.0000 0.3317
Ho ×4 at 0.3555 0.0000 0.0707
Ho ×4 at 0.6222 0.5000 0.1524
Ho ×4 at 0.7811 0.5000 0.4109
Sb ×4 at 0.8278 0.0000 0.2341
Sb ×2 at 0.5000 0.5000 0.5000
O ×4 at 0.7028 0.0000 0.4340
O ×4 at 0.6164 0.5000 0.2979
O ×4 at 0.3340 0.5000 0.9854
O ×4 at 0.5286 0.0000 0.1309
Volume 345.9 Å³ per formula unit, formation energy -3.114 eV/atom

### TbCo4B
Space group P6/mmm (No. 191), 12 atoms in the conventional cell
Cell: a = 5.019 Å, c = 6.816 Å
Tb ×1 at 0.0000 0.0000 0.0000
Tb ×1 at 0.0000 0.0000 0.5000
Co ×2 at 0.6667 0.3333 0.0000
Co ×6 at 0.5000 0.5000 0.7120
B ×2 at 0.6667 0.3333 0.5000
Volume 74.3 Å³ per formula unit, formation energy -0.266 eV/atom
Same arrangement of atoms: YCo4B, EuPt4B, TbNi4B, GdFe4B

### Cu11Sb3
Space group Amm2 (No. 38), 28 atoms in the conventional cell
Cell: a = 4.294 Å, b = 19.114 Å, c = 4.748 Å
Cu ×2 at 0.0000 0.5000 0.6827
Cu ×4 at 0.0000 0.4273 0.1507
Cu ×4 at 0.0000 0.2861 0.1635
Cu ×4 at 0.5000 0.4267 0.8422
Cu ×4 at 0.5000 0.2817 0.8426
Cu ×4 at 0.5000 0.3523 0.3130
Sb ×2 at 0.5000 0.0000 0.8265
Sb ×4 at 0.0000 0.3538 0.6632
Volume 194.8 Å³ per formula unit, formation energy -0.019 eV/atom

### NiSn3Cl6O6
Space group P1 (No. 1), 16 atoms in the conventional cell
Cell: a = 6.097 Å, b = 6.593 Å, c = 8.512 Å, α = 88.68 °, β = 82.64 °, γ = 80.54 °
Ni ×1 at 0.0338 0.9949 0.9780
Sn ×1 at 0.2954 0.5481 0.6569
Sn ×1 at 0.5348 0.9926 0.9730
Sn ×1 at 0.8942 0.4738 0.1652
Cl ×1 at 0.6646 0.6282 0.5476
Cl ×1 at 0.2570 0.3849 0.3980
Cl ×1 at 0.4486 0.6883 0.1098
Cl ×1 at 0.6391 0.2801 0.8247
Cl ×1 at 0.7405 0.9722 0.3084
Cl ×1 at 0.2783 0.0683 0.6494
O ×1 at 0.7425 0.0911 0.1286
O ×1 at 0.3141 0.9251 0.8160
O ×1 at 0.9649 0.7130 0.9895
O ×1 at 0.1219 0.2821 0.9877
O ×1 at 0.2341 0.1275 0.0977
O ×1 at 0.8361 0.8298 0.8694
Volume 334.8 Å³ per formula unit, formation energy -0.692 eV/atom

### Li2H2P2O7
Space group R-3m (No. 166), 234 atoms in the conventional cell
Cell: a = 15.710 Å, c = 12.340 Å
Li ×18 at 0.3099 0.0000 0.5000
Li ×18 at 0.3650 0.1825 0.4228
P ×36 at 0.8135 0.0001 0.2986
H ×36 at 0.1279 0.6127 0.5877
O ×36 at 0.4280 0.3055 0.5257
O ×36 at 0.7783 0.7369 0.3832
O ×18 at 0.8159 0.9080 0.3493
O ×18 at 0.8549 0.9275 0.7254
O ×18 at 0.4489 0.2245 0.3001
Volume 146.5 Å³ per formula unit, formation energy -2.244 eV/atom

### Li4Co2Fe3Sn3O16
Space group Cm (No. 8), 56 atoms in the conventional cell
Cell: a = 10.364 Å, b = 5.994 Å, c = 9.290 Å, β = 90.41 °
Li ×2 at 0.8288 0.5000 0.1120
Li ×2 at 0.5280 0.5000 0.0128
Li ×2 at 0.5133 0.5000 0.5002
Li ×2 at 0.1630 0.5000 0.6039
Fe ×2 at 0.6680 0.5000 0.7824
Fe ×4 at 0.0827 0.2575 0.2881
Co ×2 at 0.8304 0.5000 0.5135
Co ×2 at 0.1622 0.5000 0.0202
Sn ×4 at 0.9133 0.2538 0.7903
Sn ×2 at 0.3278 0.5000 0.2904
O ×4 at 0.9165 0.2555 0.4039
O ×2 at 0.9759 0.5000 0.6506
O ×2 at 0.8273 0.5000 0.9048
O ×2 at 0.4994 0.5000 0.6856
O ×2 at 0.5024 0.5000 0.1966
O ×4 at 0.7584 0.2859 0.6484
O ×2 at 0.3335 0.5000 0.9075
O ×2 at 0.6743 0.5000 0.3978
O ×4 at 0.2334 0.2844 0.1501
O ×2 at 0.1596 0.5000 0.4010
O ×4 at 0.0859 0.2518 0.9006
O ×2 at 0.0224 0.5000 0.1501
Volume 288.5 Å³ per formula unit, formation energy -1.729 eV/atom

# Crystal structures (±5 kJ/mol per atom)

Ir2Ge3Se3
Space group R-3 (No. 148), 96 atoms in the conventional cell
Cell: a = 12.055 Å, c = 14.844 Å
Ge ×18 at 0.0610 0.6046 0.1066; neighbours 2 Ir at 2.38–2.40 Å, 2 Se at 2.50–2.68 Å
Ge ×18 at 0.4943 0.1714 0.1734; neighbours 2 Ir at 2.38–2.40 Å, 2 Se at 2.50–2.68 Å
Ir ×6 at 0.3333 0.6667 0.4192; neighbours 3 Ge at 2.40 Å, 3 Se at 2.49 Å
Ir ×18 at 0.1697 0.3345 0.0835; neighbours 3 Ge at 2.38–2.40 Å, 3 Se at 2.49–2.51 Å
Se ×18 at 0.1456 0.5033 0.0007; neighbours 2 Ir at 2.49–2.51 Å, 2 Ge at 2.50–2.68 Å
Se ×18 at 0.3836 0.2629 0.2629; neighbours 2 Ir at 2.49–2.51 Å, 2 Ge at 2.50–2.68 Å
Volume 155.7 Å³ per formula unit, formation energy -398 kJ/mol
Same arrangement of atoms: Co2Ge3S3, Rh2Ge3Se3, Rh2Ge3S3, Ir2Sn3Te3

Rb4V2S4O19
Space group P-1 (No. 2), 58 atoms in the conventional cell
Cell: a = 7.759 Å, b = 10.753 Å, c = 12.083 Å, α = 77.58 °, β = 75.37 °, γ = 72.17 °
Rb ×2 at 0.2027 0.6583 0.0575; neighbours 11 O at 2.91–3.59 Å
Rb ×2 at 0.5884 0.9655 0.1595; neighbours 11 O at 2.85–3.68 Å
Rb ×2 at 0.9386 0.8333 0.4506; neighbours 11 O at 2.85–3.64 Å
Rb ×2 at 0.3077 0.4538 0.6495; neighbours 10 O at 2.85–3.30 Å
V ×2 at 0.5586 0.7140 0.6978; neighbours 6 O at 1.58–2.45 Å
V ×2 at 0.8947 0.7759 0.8084; neighbours 6 O at 1.58–2.34 Å
S ×2 at 0.9123 0.0037 0.8492; neighbours 4 O at 1.44–1.53 Å
S ×2 at 0.7973 0.4765 0.6372; neighbours 4 O at 1.44–1.58 Å
S ×2 at 0.4314 0.8261 0.5059; neighbours 4 O at 1.43–1.53 Å
S ×2 at 0.2795 0.3212 0.9787; neighbours 4 O at 1.44–1.57 Å
O ×2 at 0.3612 0.1893 0.0386; neighbours 1 S at 1.47 Å, 1 V at 2.34 Å, 2 Rb at 2.87–3.08 Å
O ×2 at 0.6295 0.5294 0.7355; neighbours 1 S at 1.58 Å, 1 V at 1.88 Å, 2 Rb at 3.15–3.30 Å
O ×2 at 0.5223 0.8746 0.5811; neighbours 1 S at 1.53 Å, 1 V at 1.98 Å, 2 Rb at 3.16–3.68 Å
O ×2 at 0.2215 0.3139 0.8762; neighbours 1 S at 1.45 Å, 3 Rb at 2.85–3.12 Å
O ×2 at 0.9869 0.8638 0.9059; neighbours 1 S at 1.51 Å, 1 V at 2.03 Å, 1 Rb at 2.93 Å
O ×2 at 0.8262 0.5998 0.5653; neighbours 1 S at 1.47 Å, 1 V at 2.45 Å, 2 Rb at 2.87–3.24 Å
O ×2 at 0.7357 0.3985 0.5791; neighbours 1 S at 1.45 Å, 3 Rb at 2.92–3.11 Å
O ×2 at 0.4415 0.6893 0.5764; neighbours 1 S at 1.52 Å, 1 V at 2.01 Å, 2 Rb at 2.91–3.30 Å
O ×2 at 0.0994 0.3683 0.0713; neighbours 1 S at 1.57 Å, 1 V at 1.88 Å, 2 Rb at 3.23–3.41 Å
O ×2 at 0.0838 0.7152 0.7275; neighbours 1 V at 1.58 Å, 2 Rb at 3.02–3.64 Å
O ×2 at 0.8327 0.9697 0.7591; neighbours 1 S at 1.53 Å, 1 V at 1.98 Å, 2 Rb at 3.07–3.43 Å
O ×2 at 0.7662 0.0793 0.9278; neighbours 1 S at 1.44 Å, 3 Rb at 2.95–3.38 Å
O ×2 at 0.9477 0.4008 0.6944; neighbours 1 S at 1.44 Å, 3 Rb at 2.91–3.15 Å
O ×2 at 0.2435 0.9021 0.5077; neighbours 1 S at 1.43 Å, 2 Rb at 2.85–2.95 Å
O ×2 at 0.3880 0.4135 0.9618; neighbours 1 S at 1.44 Å, 2 Rb at 2.91–2.99 Å
O ×2 at 0.7314 0.7662 0.7328; neighbours 2 V at 1.77 Å, 2 Rb at 3.41–3.43 Å
O ×2 at 0.0579 0.0662 0.7930; neighbours 1 S at 1.44 Å, 3 Rb at 2.85–3.59 Å
O ×2 at 0.5468 0.8170 0.3925; neighbours 1 S at 1.44 Å, 3 Rb at 2.89–3.35 Å
O ×2 at 0.3891 0.7463 0.8016; neighbours 1 V at 1.58 Å, 2 Rb at 3.14–3.29 Å
Volume 459.0 Å³ per formula unit, formation energy -5676 kJ/mol

Li4Cu2Ni5O12
Space group P2_1 (No. 4), 46 atoms in the conventional cell
Cell: a = 5.214 Å, b = 8.435 Å, c = 9.401 Å, β = 97.31 °
Li ×2 at 0.5005 0.0906 0.2584; neighbours 6 O at 1.97–2.29 Å
Li ×2 at 0.0012 0.3930 0.7442; neighbours 6 O at 1.96–2.34 Å
Li ×2 at 0.2332 0.4268 0.4883; neighbours 6 O at 2.00–2.40 Å
Li ×2 at 0.5003 0.4162 0.2588; neighbours 6 O at 2.03–2.28 Å
Cu ×2 at 0.7494 0.2594 0.5029; neighbours 6 O at 1.82–2.47 Å
Cu ×2 at 0.2478 0.2355 0.9944; neighbours 6 O at 1.84–2.44 Å
Ni ×2 at 0.7579 0.0773 0.9980; neighbours 6 O at 1.99–2.08 Å
Ni ×2 at 0.2477 0.0930 0.4998; neighbours 6 O at 1.86–2.14 Å
Ni ×2 at 0.9960 0.2558 0.2523; neighbours 6 O at 1.85–2.20 Å
Ni ×2 at 0.7438 0.4098 0.0019; neighbours 6 O at 1.86–2.15 Å
Ni ×2 at 0.4974 0.2520 0.7455; neighbours 6 O at 1.84–2.14 Å
O ×2 at 0.8688 0.1111 0.3824; neighbours 1 Cu at 1.85 Å, 2 Ni at 1.91–2.14 Å, 3 Li at 2.08–2.34 Å
O ×2 at 0.1318 0.0795 0.1065; neighbours 1 Cu at 1.84 Å, 3 Ni at 1.92–2.20 Å, 2 Li at 2.25–2.27 Å
O ×2 at 0.8164 0.2571 0.8697; neighbours 3 Ni at 1.86–1.99 Å, 1 Li at 1.98 Å, 1 Cu at 2.41 Å
O ×2 at 0.3927 0.0784 0.8932; neighbours 1 Cu at 1.85 Å, 3 Ni at 1.92–2.14 Å, 1 Li at 2.10 Å
O ×2 at 0.1869 0.2524 0.6273; neighbours 2 Ni at 1.84 Å, 2 Li at 1.96–2.00 Å, 1 Cu at 2.43 Å
O ×2 at 0.6098 0.1081 0.6133; neighbours 1 Cu at 1.85 Å, 2 Ni at 1.88–2.05 Å, 2 Li at 2.03–2.14 Å
O ×2 at 0.8497 0.4150 0.3878; neighbours 1 Cu at 1.82 Å, 2 Ni at 1.94–2.06 Å, 2 Li at 2.06–2.10 Å
O ×2 at 0.3159 0.2478 0.3628; neighbours 2 Ni at 1.85–1.90 Å, 3 Li at 1.97–2.03 Å, 1 Cu at 2.47 Å
O ×2 at 0.1228 0.3862 0.1092; neighbours 1 Cu at 1.84 Å, 3 Ni at 1.92–2.11 Å, 1 Li at 2.28 Å
O ×2 at 0.6753 0.2511 0.1341; neighbours 3 Ni at 1.89–2.03 Å, 2 Li at 2.07–2.10 Å, 1 Cu at 2.44 Å
O ×2 at 0.3653 0.3923 0.8808; neighbours 1 Cu at 1.85 Å, 3 Ni at 1.93–2.15 Å, 2 Li at 2.15–2.29 Å
O ×2 at 0.6602 0.4204 0.6190; neighbours 1 Cu at 1.84 Å, 2 Ni at 1.93–2.10 Å, 3 Li at 2.02–2.40 Å
Volume 205.0 Å³ per formula unit, formation energy -2843 kJ/mol

Li2NiSiO4
Space group Pmn2_1 (No. 31), 16 atoms in the conventional cell
Cell: a = 6.254 Å, b = 5.255 Å, c = 4.815 Å
Li ×4 at 0.2504 0.8279 0.0089; neighbours 4 O at 1.92–1.96 Å
Si ×2 at 0.5000 0.6665 0.4976; neighbours 4 O at 1.63 Å
Ni ×2 at 0.5000 0.3174 0.0128; neighbours 4 O at 1.96–1.98 Å
O ×2 at 0.5000 0.6659 0.1585; neighbours 1 Si at 1.63 Å, 2 Li at 1.92 Å, 1 Ni at 1.96 Å
O ×2 at 0.5000 0.3708 0.6047; neighbours 1 Si at 1.64 Å, 2 Li at 1.94 Å, 1 Ni at 1.98 Å
O ×4 at 0.2143 0.1857 0.1043; neighbours 1 Si at 1.63 Å, 2 Li at 1.95 Å, 1 Ni at 1.97 Å
Volume 79.1 Å³ per formula unit, formation energy -1875 kJ/mol

Cs3Cu2Br5
Space group Pnma (No. 62), 40 atoms in the conventional cell
Cell: a = 9.467 Å, b = 10.810 Å, c = 13.467 Å
Cs ×4 at 0.9038 0.2500 0.9484; neighbours 8 Br at 3.48–3.67 Å
Cs ×8 at 0.0455 0.0108 0.3224; neighbours 9 Br at 3.62–4.04 Å
Cu ×4 at 0.2406 0.2500 0.1380; neighbours 3 Br at 2.34–2.39 Å
Cu ×4 at 0.7892 0.2500 0.5492; neighbours 4 Br at 2.39–2.61 Å
Br ×4 at 0.0366 0.2500 0.5106; neighbours 1 Cu at 2.40 Å, 5 Cs at 3.52–3.69 Å
Br ×4 at 0.1638 0.7500 0.7979; neighbours 1 Cu at 2.34 Å, 5 Cs at 3.48–3.79 Å
Br ×4 at 0.7985 0.7500 0.2157; neighbours 1 Cu at 2.39 Å, 6 Cs at 3.58–3.93 Å
Br ×8 at 0.6912 0.4380 0.4489; neighbours 2 Cu at 2.39–2.61 Å, 5 Cs at 3.49–4.04 Å
Volume 344.5 Å³ per formula unit, formation energy -1423 kJ/mol

CrRu2Ga
Space group Fm-3m (No. 225), 16 atoms in the conventional cell
Cell: a = 5.953 Å
Cr ×4 at 0.0000 0.0000 0.5000; neighbours 8 Ru at 2.58 Å, 6 Ga at 2.98 Å
Ga ×4 at 0.5000 0.5000 0.0000; neighbours 8 Ru at 2.58 Å, 6 Cr at 2.98 Å
Ru ×8 at 0.7500 0.7500 0.2500; neighbours 4 Cr at 2.58 Å, 4 Ga at 2.58 Å, 6 Ru at 2.98 Å
Volume 52.8 Å³ per formula unit, formation energy -82 kJ/mol
Same arrangement of atoms: MgErCd2, Mg2IrPd, MnRh2Sn, YbTmPd2